# Crystal structures (computed, machine-learned potential, ±5 kJ/mol per atom)

W2CoB2
Space group Immm (No. 71), 10 atoms in the conventional cell
Cell: a = 3.176 Å, b = 4.542 Å, c = 7.066 Å
Co ×2 at 0.0000 0.5000 0.0000; neighbours 4 B at 2.08 Å, 8 W at 2.64–2.68 Å, 2 Co at 3.18 Å
B ×4 at 0.5000 0.2059 0.0000; neighbours 1 B at 1.87 Å, 2 Co at 2.08 Å, 6 W at 2.33–2.49 Å
W ×4 at 0.0000 0.0000 0.2018; neighbours 6 B at 2.33–2.49 Å, 4 Co at 2.64–2.68 Å, 7 W at 2.85–3.18 Å
Volume 51.0 Å³ per formula unit, formation energy -213 kJ/mol

---

Y3Co13B2
Space group P6/mmm (No. 191), 18 atoms in the conventional cell
Cell: a = 4.992 Å, c = 10.742 Å
Y ×2 at 0.0000 0.0000 0.6785; neighbours 18 Co at 2.88–3.20 Å, 2 Y at 3.45–3.83 Å
Y ×1 at 0.0000 0.0000 0.0000; neighbours 6 B at 2.88 Å, 12 Co at 2.89 Å, 2 Y at 3.45 Å
Co ×6 at 0.5000 0.5000 0.8645; neighbours 2 B at 2.05 Å, 7 Co at 2.44–2.91 Å, 4 Y at 2.89–3.20 Å
Co ×4 at 0.6667 0.3333 0.6815; neighbours 9 Co at 2.42–2.88 Å, 3 Y at 2.88 Å
Co ×3 at 0.5000 0.5000 0.5000; neighbours 8 Co at 2.42–2.50 Å, 4 Y at 3.15 Å
B ×2 at 0.6667 0.3333 0.0000; neighbours 6 Co at 2.05 Å, 3 Y at 2.88 Å
Volume 231.8 Å³ per formula unit, formation energy -387 kJ/mol
Same arrangement of atoms: Er3Ni13B2, Nd3Co13B2, Pr3Co13B2, Dy3Ni13B2

---

YCo4B
Space group P6/mmm (No. 191), 12 atoms in the conventional cell
Cell: a = 5.016 Å, c = 6.826 Å
Y ×1 at 0.0000 0.0000 0.5000; neighbours 6 B at 2.90 Å, 12 Co at 2.90 Å, 2 Y at 3.41 Å
Y ×1 at 0.0000 0.0000 0.0000; neighbours 18 Co at 2.90–3.18 Å, 2 Y at 3.41 Å
Co ×2 at 0.6667 0.3333 0.0000; neighbours 9 Co at 2.44–2.90 Å, 3 Y at 2.90 Å
Co ×6 at 0.0000 0.5000 0.2873; neighbours 2 B at 2.05 Å, 7 Co at 2.44–2.90 Å, 4 Y at 2.90–3.18 Å
B ×2 at 0.3333 0.6667 0.5000; neighbours 6 Co at 2.05 Å, 3 Y at 2.90 Å
Volume 74.4 Å³ per formula unit, formation energy -160 kJ/mol
Same arrangement of atoms: NdNi4B, NdCo4B, SmNi4B, PrPt4B